# Crystal structures (computed, ±0.05 eV/atom)

### Be4NiSi
Space group F-43m (No. 216), 24 atoms in the conventional cell
Cell: a = 5.961 Å
Be ×16 at 0.6256 0.1256 0.8744; neighbours 6 Be at 2.10–2.12 Å, 3 Ni at 2.47 Å, 3 Si at 2.47 Å
Si ×4 at 0.2500 0.2500 0.7500; neighbours 12 Be at 2.47 Å, 4 Ni at 2.58 Å
Ni ×4 at 0.0000 0.0000 0.0000; neighbours 12 Be at 2.47 Å, 4 Si at 2.58 Å
Volume 52.9 Å³ per formula unit, formation energy -0.104 eV/atom
Same arrangement of atoms: CePrAl4, HfTiMo4, Mg4CeY, LaCeRh4

### Ba7GeN6
Space group Pbcn (No. 60), 56 atoms in the conventional cell
Cell: a = 12.239 Å, b = 6.891 Å, c = 14.387 Å
Ba ×8 at 0.5383 0.2426 0.4809; neighbours 5 N at 2.67–3.12 Å
Ba ×8 at 0.7248 0.3517 0.1268; neighbours 5 N at 2.61–3.42 Å
Ba ×8 at 0.7920 0.1043 0.3713; neighbours 5 N at 2.62–3.10 Å
Ba ×4 at 0.5000 0.9287 0.2500; neighbours 4 N at 2.74–2.88 Å
Ge ×4 at 0.5000 0.4168 0.2500; neighbours 4 N at 1.92 Å
N ×8 at 0.6200 0.2534 0.2892; neighbours 1 Ge at 1.94 Å, 5 Ba at 2.62–2.93 Å
N ×8 at 0.6642 0.1054 0.9991; neighbours 6 Ba at 2.61–2.88 Å
N ×8 at 0.9564 0.0783 0.1474; neighbours 1 Ge at 1.92 Å, 6 Ba at 2.70–3.42 Å
Volume 303.4 Å³ per formula unit, formation energy -0.600 eV/atom

### Li4Co2Cu3Sb3O16
Space group P1 (No. 1), 28 atoms in the conventional cell
Cell: a = 5.933 Å, b = 5.988 Å, c = 9.454 Å, α = 89.20 °, β = 89.80 °, γ = 60.34 °
Li ×1 at 0.3376 0.3292 0.8974; neighbours 4 O at 1.97–2.04 Å
Li ×1 at 0.0095 0.9916 0.0042; neighbours 4 O at 1.75–1.95 Å
Li ×1 at 0.1792 0.9200 0.4746; neighbours 3 O at 1.79–1.91 Å
Li ×1 at 0.6724 0.6688 0.3770; neighbours 4 O at 1.88–2.00 Å
Co ×1 at 0.2915 0.3601 0.4843; neighbours 6 O at 1.78–2.16 Å
Co ×1 at 0.6441 0.6692 0.0003; neighbours 6 O at 1.75–2.28 Å
Cu ×1 at 0.1677 0.6606 0.2138; neighbours 6 O at 1.98–2.03 Å
Cu ×1 at 0.1578 0.1753 0.2131; neighbours 6 O at 1.95–2.30 Å
Cu ×1 at 0.3256 0.8366 0.7303; neighbours 6 O at 1.94–2.29 Å
Sb ×1 at 0.6568 0.1666 0.2199; neighbours 6 O at 1.98–2.02 Å
Sb ×1 at 0.8186 0.8408 0.7079; neighbours 6 O at 1.96–2.03 Å
Sb ×1 at 0.8190 0.3440 0.7079; neighbours 6 O at 1.95–2.03 Å
O ×1 at 0.1503 0.6940 0.6088; neighbours 1 Li at 1.91 Å, 1 Sb at 1.96 Å, 1 Cu at 2.01 Å, 1 Co at 2.12 Å
O ×1 at 0.0356 0.5091 0.3583; neighbours 1 Co at 1.78 Å, 1 Li at 1.88 Å, 2 Cu at 1.99–2.25 Å
O ×1 at 0.3287 0.3336 0.1085; neighbours 2 Cu at 1.96–1.98 Å, 1 Sb at 1.99 Å, 1 Li at 2.00 Å
O ×1 at 0.0026 0.9959 0.3111; neighbours 1 Li at 1.79 Å, 2 Cu at 1.95–1.98 Å, 1 Sb at 1.98 Å
O ×1 at 0.9519 0.0247 0.8213; neighbours 1 Li at 1.75 Å, 2 Sb at 1.97 Å, 1 Cu at 2.11 Å
O ×1 at 0.1476 0.1699 0.6066; neighbours 1 Li at 1.90 Å, 1 Sb at 1.95 Å, 1 Co at 2.07 Å, 1 Cu at 2.08 Å
O ×1 at 0.4883 0.4819 0.3387; neighbours 1 Li at 1.95 Å, 1 Sb at 2.00 Å, 1 Cu at 2.03 Å, 1 Co at 2.14 Å
O ×1 at 0.4718 0.0377 0.3430; neighbours 1 Li at 1.94 Å, 1 Sb at 1.99 Å, 1 Cu at 2.03 Å, 1 Co at 2.16 Å
O ×1 at 0.3430 0.8017 0.0855; neighbours 1 Co at 1.75 Å, 1 Li at 1.89 Å, 2 Cu at 2.02–2.30 Å
O ×1 at 0.6548 0.1754 0.5982; neighbours 2 Sb at 2.01 Å, 1 Co at 2.16 Å
O ×1 at 0.5210 0.9612 0.8356; neighbours 1 Cu at 1.94 Å, 1 Sb at 1.96 Å, 1 Li at 2.01 Å, 1 Co at 2.16 Å
O ×1 at 0.5220 0.5107 0.8340; neighbours 1 Sb at 1.95 Å, 1 Cu at 1.96 Å, 1 Li at 1.97 Å, 1 Co at 2.15 Å
O ×1 at 0.6851 0.6608 0.5888; neighbours 2 Sb at 1.99 Å, 1 Li at 2.00 Å, 1 Cu at 2.29 Å
O ×1 at 0.8275 0.8421 0.1051; neighbours 1 Li at 1.95 Å, 1 Sb at 2.02 Å, 1 Cu at 2.03 Å, 1 Co at 2.09 Å
O ×1 at 0.9605 0.5202 0.8323; neighbours 2 Sb at 2.03 Å, 1 Li at 2.04 Å, 1 Co at 2.28 Å
O ×1 at 0.8327 0.3166 0.1007; neighbours 1 Li at 1.93 Å, 1 Cu at 1.98 Å, 1 Sb at 2.01 Å, 1 Co at 2.06 Å
Volume 291.8 Å³ per formula unit, formation energy -1.465 eV/atom

### LiTaO3
Space group P4/mbm (No. 127), 10 atoms in the conventional cell
Cell: a = 5.355 Å, c = 3.905 Å
Li ×2 at 0.5000 0.0000 0.5000; neighbours 4 O at 2.37 Å
Ta ×2 at 0.0000 0.0000 0.0000; neighbours 6 O at 1.95–1.97 Å
O ×2 at 0.0000 0.0000 0.5000; neighbours 2 Ta at 1.95 Å
O ×4 at 0.6772 0.1772 0.0000; neighbours 2 Ta at 1.97 Å, 2 Li at 2.37 Å
Volume 56.0 Å³ per formula unit, formation energy -2.846 eV/atom